# Relaxed crystal structures (computed, ±0.05 eV/atom)

### CoRh2Se4
Space group C2/m (No. 12), 14 atoms in the conventional cell
Cell: a = 12.355 Å, b = 3.691 Å, c = 6.396 Å, β = 120.78 °
Co ×2 at 0.0000 0.0000 0.5000; neighbours 6 Se at 2.50–2.53 Å
Rh ×4 at 0.2417 0.5000 0.2309; neighbours 6 Se at 2.45–2.55 Å
Se ×4 at 0.1309 0.5000 0.4676; neighbours 3 Rh at 2.51–2.55 Å, 2 Co at 2.53 Å
Se ×4 at 0.3752 0.5000 0.0452; neighbours 3 Rh at 2.45–2.48 Å, 1 Co at 2.50 Å
Volume 125.3 Å³ per formula unit, formation energy -0.413 eV/atom

---

### C3H9P
Space group Pnma (No. 62), 104 atoms in the conventional cell
Cell: a = 21.072 Å, b = 8.909 Å, c = 5.089 Å
P ×4 at 0.9771 0.2500 0.5937; neighbours 3 C at 1.84 Å
P ×4 at 0.7728 0.2500 0.4373; neighbours 3 C at 1.84 Å
H ×8 at 0.9624 0.9873 0.7161; neighbours 1 C at 1.09 Å
H ×8 at 0.9485 0.1082 0.9878; neighbours 1 C at 1.09 Å
H ×4 at 0.9471 0.7500 0.0411; neighbours 1 C at 1.09 Å
H ×8 at 0.9173 0.6509 0.3182; neighbours 1 C at 1.09 Å
H ×8 at 0.8905 0.0897 0.7362; neighbours 1 C at 1.09 Å
H ×8 at 0.8591 0.0907 0.2885; neighbours 1 C at 1.09 Å
H ×8 at 0.8330 0.6510 0.8551; neighbours 1 C at 1.09 Å
H ×4 at 0.8043 0.7500 0.5758; neighbours 1 C at 1.09 Å
H ×8 at 0.8006 0.1104 0.0404; neighbours 1 C at 1.09 Å
H ×8 at 0.7874 0.5124 0.3114; neighbours 1 C at 1.09 Å
C ×4 at 0.9437 0.7500 0.2552; neighbours 3 H at 1.09 Å, 1 P at 1.84 Å
C ×8 at 0.9413 0.0937 0.7768; neighbours 3 H at 1.09 Å, 1 P at 1.84 Å
C ×8 at 0.8081 0.0944 0.2510; neighbours 3 H at 1.09 Å, 1 P at 1.84 Å
C ×4 at 0.8069 0.7500 0.7903; neighbours 3 H at 1.09 Å, 1 P at 1.84 Å
Volume 119.4 Å³ per formula unit, formation energy -0.180 eV/atom

---

### CdFeC5N6O
Space group Pnma (No. 62), 56 atoms in the conventional cell
Cell: a = 13.875 Å, b = 7.563 Å, c = 10.769 Å
Cd ×4 at 0.3180 0.2500 0.3634; neighbours 5 N at 2.20–2.27 Å
Fe ×4 at 0.4518 0.2500 0.8228; neighbours 1 N at 1.66 Å, 5 C at 1.92 Å
C ×4 at 0.4044 0.2500 0.6549; neighbours 1 N at 1.16 Å, 1 Fe at 1.92 Å
C ×8 at 0.5396 0.4300 0.7659; neighbours 1 N at 1.16 Å, 1 Fe at 1.93 Å
C ×8 at 0.3559 0.4301 0.8499; neighbours 1 N at 1.16 Å, 1 Fe at 1.93 Å
N ×4 at 0.3749 0.2500 0.5544; neighbours 1 C at 1.16 Å, 1 Cd at 2.20 Å
N ×8 at 0.5909 0.5413 0.7328; neighbours 1 C at 1.16 Å, 1 Cd at 2.27 Å
N ×8 at 0.2995 0.5412 0.8649; neighbours 1 C at 1.16 Å, 1 Cd at 2.27 Å
N ×4 at 0.4919 0.2500 0.9682; neighbours 1 O at 1.13 Å, 1 Fe at 1.66 Å
O ×4 at 0.5189 0.2500 0.0670; neighbours 1 N at 1.13 Å
Volume 282.5 Å³ per formula unit, formation energy 0.271 eV/atom

---

### BaTiN2
Space group P2_1 (No. 4), 8 atoms in the conventional cell
Cell: a = 3.229 Å, b = 12.177 Å, c = 3.251 Å, β = 119.14 °
Ba ×2 at 0.3335 0.2498 0.1613; neighbours 6 N at 2.68–2.74 Å
Ti ×2 at 0.9448 1.0000 0.4271; neighbours 6 N at 2.00–2.43 Å
N ×2 at 0.6782 0.0905 0.8407; neighbours 3 Ti at 2.00–2.35 Å, 3 Ba at 2.68–2.74 Å
N ×2 at 0.3439 0.9097 0.1889; neighbours 3 Ti at 2.03–2.43 Å, 3 Ba at 2.68–2.73 Å
Volume 55.8 Å³ per formula unit, formation energy -1.004 eV/atom

* * *

# Rh selenides (±3 kJ/mol per atom of the compound)

| compound | Se per Rh | formation energy per Rh (kJ/mol) | formation energy per Se (kJ/mol) |
| --- | --- | --- | --- |
| Rh2Se3 | 1.50 | -122 | -81 |
| RhSe2 | 2.00 | -146 | -73 |
| Rh3Se8 | 2.67 | -164 | -61 |

Rh2Se3 + Se -> 2 RhSe2: -48 ± 20 kJ/mol, or -48 per Se
3 RhSe2 + 2 Se -> Rh3Se8: -53 ± 40 kJ/mol, or -26 per Se

* * *

# Mixtures of solids and their lowest-energy products at 0 K

Rh2Se3 + BeSe: no products of lower energy found

MnS + Dy2S3: no products of lower energy found